NaRF3 in Pnma (No. 62): R = V, Fe, Co, Ni and Zn (calculated, ±0.03 eV/atom)

compound  a (Å)  b (Å)  c (Å)  volume per formula unit (Å³)  R–F distance (Å)  formation energy from the elements (eV/atom)
NaVF3     5.660  7.814  5.431  60.0                          2.07              -2.985
NaFeF3    5.601  7.867  5.406  59.5                          2.00              -2.694
NaCoF3    5.580  7.718  5.366  57.8                          2.03              -2.618
NaNiF3    5.507  7.625  5.311  55.7                          2.00              -2.599
NaZnF3    5.559  7.699  5.351  57.3                          2.02              -2.824


NaE2O4 in Pnma (No. 62): E = Ti, V, Cr and Mn

compound  a (Å)  b (Å)  c (Å)   volume per formula unit (Å³)  E–O distance (Å)  formation energy from the elements (eV/atom)
NaTi2O4   9.228  2.926  10.701  72.2                          1.92              -3.004
NaV2O4    9.014  2.939  10.552  69.9                          1.84              -2.467
NaCr2O4   9.049  2.911  10.263  67.6                          1.86              -2.184
NaMn2O4   8.846  2.838  11.113  69.7                          1.87              -2.025


NaRF4 in P2_1/c (No. 14): R = Ti, V, Cr and Fe (±3 kJ/mol per atom)

- NaTiF4: a 8.084 Å, b 5.299 Å, c 7.590 Å, β 101.5 °, formation energy -1990 kJ/mol
- NaVF4: a 7.852 Å, b 5.263 Å, c 7.512 Å, β 101.2 °, formation energy -1831 kJ/mol
- NaCrF4: a 7.787 Å, b 5.268 Å, c 7.349 Å, β 100.9 °, formation energy -1758 kJ/mol
- NaFeF4: a 7.839 Å, b 5.279 Å, c 7.468 Å, β 101.4 °, formation energy -1602 kJ/mol


NaEGe2O6 in C2/c (No. 15): E = Sc, V, Cr, Mn and Fe (±0.03 eV per atom)

compound,a (Å),b (Å),c (Å),β (°),volume per formula unit (Å³),E–O distance (Å),formation energy from the elements (eV per formula unit)
NaScGe2O6,10.153,9.108,5.562,107.5,122.6,2.01,-25.87
NaVGe2O6,9.934,8.774,5.463,106.1,114.4,1.94,-22.08
NaCrGe2O6,9.885,8.798,5.440,107.4,112.8,1.95,-21.45
NaMnGe2O6,9.807,8.699,5.574,105.4,114.6,1.90,-20.59
NaFeGe2O6,9.978,8.863,5.496,107.7,115.8,1.93,-19.89


NaAGeO4 in Pnma (No. 62): A = Sm, Gd, Er, Tm and Lu (±0.7 kcal/mol per atom)

| compound | a (Å) | b (Å) | c (Å) | formation energy from the elements (kcal/mol) |
| --- | --- | --- | --- | --- |
| NaSmGeO4 | 11.567 | 6.578 | 5.278 | -444 |
| NaGdGeO4 | 11.499 | 6.514 | 5.271 | -446 |
| NaErGeO4 | 11.313 | 6.414 | 5.241 | -455 |
| NaTmGeO4 | 11.273 | 6.393 | 5.229 | -455 |
| NaLuGeO4 | 11.225 | 6.324 | 5.216 | -454 |


NaErE2 in R-3m (No. 166): E = O, S and Se (±3 kJ/mol per atom)

compound,a (Å),c (Å),E–Er distance (Å),energy of formation (kJ/mol)
NaErO2,3.369,16.451,2.26,-1209
NaErS2,3.932,19.682,2.72,-830
NaErSe2,4.094,20.517,2.84,-767